## Crystal structure (calculated, from a machine-learned potential, ±1.2 kcal/mol per atom)

### CoHO2
Space group P6_3mc (No. 186), 8 atoms in the conventional cell
Cell: a = 2.843 Å, c = 8.824 Å
Co ×2 at 0.0000 0.0000 0.4951
H ×2 at 0.3333 0.6667 0.7683
O ×2 at 0.3333 0.6667 0.6014
O ×2 at 0.6667 0.3333 0.3852
Volume 30.9 Å³ per formula unit, formation energy -115 kcal/mol
Same arrangement of atoms: ScHO2